Rb2JAuCl6 (Fm-3m), J = Pr, Nd, Eu, Tb, Er, Tm and Lu (calculated, from a machine-learned potential, ±0.03 eV per atom)

compound: Rb2PrAuCl6, Rb2NdAuCl6, Rb2EuAuCl6, Rb2TbAuCl6, Rb2ErAuCl6, Rb2TmAuCl6, Rb2LuAuCl6
a (Å): 10.749, 10.720, 10.654, 10.597, 10.536, 10.513, 10.485
volume per formula unit (Å³): 310.5, 308.0, 302.3, 297.5, 292.4, 290.5, 288.2
J–Cl distance (Å): 2.69, 2.68, 2.64, 2.62, 2.58, 2.57, 2.55
formation energy from the elements (eV per formula unit): -18.98, -19.04, -18.18, -19.20, -19.41, -19.34, -19.27


Coordination of Au by S alone, 87 crystal sites

2: share 85%. 4: share 7%. 1: share 6%. 3: share 2%.